Relaxed crystal structures (computed, machine-learned potential, ±0.03 eV/atom)

Li3Co5OF11
Space group P1 (No. 1), 20 atoms in the conventional cell
Cell: a = 5.145 Å, b = 5.461 Å, c = 8.927 Å, α = 73.97 °, β = 89.46 °, γ = 62.20 °
Li ×1 at 0.2088 0.5801 0.0563
Li ×1 at 0.7180 0.5622 0.5737
Li ×1 at 0.7948 0.4115 0.9277
Co ×1 at 0.5220 0.9487 0.1747
Co ×1 at 0.0341 0.9667 0.6657
Co ×1 at 0.9650 0.0823 0.3259
Co ×1 at 0.4871 0.0320 0.8305
Co ×1 at 0.2572 0.4373 0.4303
O ×1 at 0.0222 0.2497 0.4740
F ×1 at 0.9690 0.7658 0.2190
F ×1 at 0.4838 0.7402 0.7268
F ×1 at 0.4207 0.7424 0.3730
F ×1 at 0.0760 0.2515 0.1206
F ×1 at 0.5400 0.2360 0.9752
F ×1 at 0.4806 0.7394 0.0336
F ×1 at 0.9575 0.7554 0.5278
F ×1 at 0.9371 0.7649 0.8676
F ×1 at 0.5576 0.2541 0.6288
F ×1 at 0.5226 0.2434 0.2791
F ×1 at 0.0460 0.2367 0.7896
Volume 211.1 Å³ per formula unit, formation energy -2.416 eV/atom

LiCoOF2
Space group Pc (No. 7), 40 atoms in the conventional cell
Cell: a = 8.625 Å, b = 5.061 Å, c = 12.392 Å, β = 131.95 °
Li ×2 at 0.1684 0.9267 0.0058
Li ×2 at 0.0403 0.9033 0.2115
Li ×2 at 0.3497 0.4261 0.0019
Li ×2 at 0.8744 0.4112 0.2110
Co ×2 at 0.6695 0.9295 0.1871
Co ×2 at 0.5724 0.9555 0.4245
Co ×2 at 0.2174 0.3902 0.2020
Co ×2 at 0.7614 0.3923 0.4257
O ×2 at 0.5780 0.8016 0.5603
O ×2 at 0.7316 0.7788 0.0568
O ×2 at 0.6568 0.9126 0.8263
O ×2 at 0.3070 0.9020 0.7993
F ×2 at 0.4017 0.7556 0.0721
F ×2 at 0.9645 0.9227 0.8068
F ×2 at 0.2296 0.2706 0.0603
F ×2 at 0.0648 0.2840 0.5705
F ×2 at 0.8979 0.2928 0.0623
F ×2 at 0.4926 0.3981 0.8247
F ×2 at 0.1412 0.4238 0.8026
F ×2 at 0.7920 0.4086 0.7999
Volume 50.3 Å³ per formula unit, formation energy -2.146 eV/atom